Crystal structures (calculated, ±3 kJ/mol per atom)

Ta2WO8
Space group C2/c (No. 15), 44 atoms in the conventional cell
Cell: a = 19.005 Å, b = 5.899 Å, c = 5.023 Å, β = 90.28 °
Ta ×8 at 0.6393 0.6851 0.2579; neighbours 6 O at 1.71–2.65 Å
W ×4 at 0.5000 0.1681 0.2500; neighbours 6 O at 1.77–2.14 Å
O ×8 at 0.5588 0.6492 0.5812; neighbours 1 W at 1.77 Å, 2 Ta at 2.25–2.65 Å
O ×8 at 0.5539 0.8886 0.0723; neighbours 2 W at 1.94–2.14 Å, 1 Ta at 2.22 Å
O ×8 at 0.6692 0.5941 0.9202; neighbours 2 Ta at 1.87–1.92 Å
O ×8 at 0.6923 0.1056 0.8815; neighbours 1 Ta at 1.71 Å
Volume 140.8 Å³ per formula unit, formation energy -2608 kJ/mol

Ta2W2O11
Space group C2 (No. 5), 60 atoms in the conventional cell
Cell: a = 12.658 Å, b = 7.230 Å, c = 13.742 Å, β = 115.21 °
Ta ×4 at 0.2556 0.7747 0.9643; neighbours 5 O at 1.84–2.12 Å
Ta ×4 at 0.7327 0.9387 0.2720; neighbours 5 O at 1.81–2.05 Å
W ×2 at 0.0000 0.0293 0.5000; neighbours 6 O at 1.76–2.11 Å
W ×4 at 0.2688 0.2535 0.5182; neighbours 6 O at 1.78–2.09 Å
W ×2 at 0.5000 0.0615 0.0000; neighbours 6 O at 1.80–2.03 Å
O ×4 at 0.5950 0.6816 0.4759; neighbours 2 W at 1.76–2.09 Å
O ×4 at 0.6059 0.0315 0.1495; neighbours 1 Ta at 1.89 Å, 1 W at 1.93 Å
O ×4 at 0.5888 0.3072 0.4688; neighbours 2 W at 1.78–2.11 Å
O ×4 at 0.5959 0.2160 0.9736; neighbours 1 W at 1.80 Å, 1 Ta at 2.12 Å
O ×4 at 0.7048 0.1597 0.3517; neighbours 1 W at 1.81 Å, 1 Ta at 2.05 Å
O ×4 at 0.7128 0.5246 0.9873; neighbours 2 Ta at 1.91–1.95 Å
O ×4 at 0.1065 0.9971 0.6468; neighbours 1 W at 1.90 Å, 1 Ta at 1.90 Å
O ×4 at 0.7748 0.7753 0.1803; neighbours 2 Ta at 1.86–1.96 Å
O ×4 at 0.7743 0.4857 0.4720; neighbours 2 W at 1.79–2.05 Å
O ×4 at 0.6987 0.7774 0.3554; neighbours 1 Ta at 1.81 Å, 1 W at 2.03 Å
O ×4 at 0.5909 0.8476 0.9767; neighbours 1 Ta at 1.84 Å, 1 W at 2.03 Å
Volume 284.5 Å³ per formula unit, formation energy -3564 kJ/mol

Ta2WO8
Space group Pc (No. 7), 88 atoms in the conventional cell
Cell: a = 3.881 Å, b = 17.790 Å, c = 16.579 Å, β = 90.09 °
Ta ×2 at 0.9653 0.5967 0.2521; neighbours 7 O at 1.83–2.14 Å
Ta ×2 at 0.0453 0.4483 0.3695; neighbours 6 O at 1.83–2.10 Å
Ta ×2 at 0.9575 0.2785 0.2496; neighbours 6 O at 1.83–2.08 Å
Ta ×2 at 0.0300 0.3423 0.5598; neighbours 6 O at 1.85–2.08 Å
Ta ×2 at 0.0371 0.3463 0.9406; neighbours 6 O at 1.84–2.09 Å
Ta ×2 at 0.9644 0.9502 0.1301; neighbours 6 O at 1.82–2.06 Å
Ta ×2 at 0.9647 0.9503 0.3685; neighbours 6 O at 1.82–2.06 Å
Ta ×2 at 0.0477 0.0938 0.2481; neighbours 7 O at 1.82–2.11 Å
W ×2 at 0.9356 0.4521 0.1312; neighbours 6 O at 1.75–2.14 Å
W ×2 at 0.9438 0.8417 0.5589; neighbours 6 O at 1.75–2.14 Å
W ×2 at 0.9425 0.1572 0.4380; neighbours 6 O at 1.75–2.14 Å
W ×2 at 0.0806 0.7789 0.2499; neighbours 6 O at 1.74–2.15 Å
O ×2 at 0.9992 0.2468 0.0067; neighbours 1 W at 1.81 Å, 1 Ta at 2.09 Å
O ×2 at 0.9975 0.2451 0.4909; neighbours 1 W at 1.80 Å, 1 Ta at 2.08 Å
O ×2 at 0.0061 0.0602 0.1288; neighbours 2 Ta at 1.96–2.07 Å, 1 W at 2.11 Å
O ×2 at 0.0072 0.0612 0.3675; neighbours 2 Ta at 1.98–2.07 Å, 1 W at 2.09 Å
O ×2 at 0.0078 0.1877 0.1710; neighbours 1 W at 1.95 Å, 2 Ta at 2.08–2.11 Å
O ×2 at 0.0054 0.1884 0.3242; neighbours 1 W at 1.98 Å, 2 Ta at 2.03–2.11 Å
O ×2 at 0.9968 0.4820 0.2489; neighbours 1 W at 2.04 Å, 2 Ta at 2.04–2.10 Å
O ×2 at 0.0003 0.9115 0.0188; neighbours 1 W at 1.83 Å, 1 Ta at 1.98 Å
O ×2 at 0.0030 0.9117 0.4790; neighbours 1 W at 1.83 Å, 1 Ta at 1.96 Å
O ×2 at 0.0158 0.8440 0.1680; neighbours 1 W at 1.80 Å, 1 Ta at 2.00 Å
O ×2 at 0.0116 0.8454 0.3312; neighbours 1 W at 1.81 Å, 1 Ta at 1.97 Å
O ×2 at 0.5283 0.2259 0.7514; neighbours 2 W at 1.74–2.15 Å
O ×2 at 0.4940 0.1567 0.0634; neighbours 2 W at 1.75–2.14 Å
O ×2 at 0.4926 0.1563 0.4321; neighbours 2 W at 1.75–2.14 Å
O ×2 at 0.4863 0.5422 0.6319; neighbours 2 W at 1.75–2.14 Å
O ×2 at 0.5144 0.5439 0.8710; neighbours 2 Ta at 1.83–2.07 Å
O ×2 at 0.4941 0.4000 0.7526; neighbours 2 Ta at 1.83–2.05 Å
O ×2 at 0.5170 0.9044 0.7480; neighbours 2 Ta at 1.82–2.06 Å
O ×2 at 0.4956 0.9512 0.3728; neighbours 2 Ta at 1.82–2.06 Å
O ×2 at 0.4953 0.9486 0.1255; neighbours 2 Ta at 1.82–2.06 Å
O ×2 at 0.5050 0.3288 0.5627; neighbours 2 Ta at 1.86–2.05 Å
O ×2 at 0.5081 0.3386 0.9498; neighbours 2 Ta at 1.84–2.06 Å
O ×2 at 0.4885 0.2742 0.2419; neighbours 2 Ta at 1.83–2.07 Å
O ×2 at 0.9929 0.3563 0.1663; neighbours 1 W at 1.82 Å, 1 Ta at 1.96 Å
O ×2 at 0.0027 0.3471 0.3337; neighbours 2 Ta at 1.86–1.90 Å
O ×2 at 0.9997 0.4253 0.0261; neighbours 1 W at 1.82 Å, 1 Ta at 2.00 Å
O ×2 at 0.0062 0.4148 0.4796; neighbours 2 Ta at 1.85–1.93 Å
O ×2 at 0.0042 0.9772 0.2487; neighbours 3 Ta at 2.03–2.08 Å
O ×2 at 0.0033 0.6912 0.1794; neighbours 1 W at 1.97 Å, 2 Ta at 2.07 Å
O ×2 at 0.0059 0.3067 0.8290; neighbours 2 Ta at 1.98–2.14 Å, 1 W at 2.03 Å
O ×2 at 0.9964 0.4369 0.6319; neighbours 1 W at 1.99 Å, 2 Ta at 2.07–2.09 Å
O ×2 at 0.0042 0.4364 0.8709; neighbours 3 Ta at 1.98–2.06 Å
Volume 143.1 Å³ per formula unit, formation energy -2919 kJ/mol

YTaW2O8
Space group P1 (No. 1), 12 atoms in the conventional cell
Cell: a = 4.974 Å, b = 5.361 Å, c = 5.994 Å, α = 76.01 °, β = 88.52 °, γ = 73.69 °
Y ×1 at 0.5367 0.0873 0.2854; neighbours 6 O at 2.16–2.39 Å
Ta ×1 at 0.0188 0.1229 0.8029; neighbours 6 O at 1.92–2.21 Å, 1 W at 2.66 Å
W ×1 at 0.2386 0.5922 0.6388; neighbours 6 O at 1.83–2.22 Å, 1 W at 2.66 Å
W ×1 at 0.7942 0.5957 0.8965; neighbours 6 O at 1.81–2.25 Å, 1 Ta at 2.66 Å, 1 W at 2.66 Å
O ×1 at 0.3052 0.7926 0.3612; neighbours 1 W at 1.83 Å, 1 Y at 2.16 Å
O ×1 at 0.2162 0.2943 0.5253; neighbours 1 W at 1.91 Å, 1 Ta at 2.06 Å, 1 Y at 2.35 Å
O ×1 at 0.3703 0.8028 0.8233; neighbours 2 W at 2.00–2.09 Å, 1 Ta at 2.06 Å
O ×1 at 0.2242 0.3014 0.9694; neighbours 1 Ta at 2.00 Å, 2 W at 2.22–2.25 Å, 1 Y at 2.33 Å
O ×1 at 0.8440 0.9076 0.0311; neighbours 1 Ta at 1.92 Å, 1 W at 2.10 Å, 1 Y at 2.31 Å
O ×1 at 0.7283 0.4115 0.1785; neighbours 1 W at 1.81 Å, 1 Y at 2.17 Å
O ×1 at 0.6528 0.4010 0.7058; neighbours 2 W at 1.98–2.03 Å, 1 Ta at 2.00 Å
O ×1 at 0.8705 0.8866 0.6034; neighbours 2 W at 2.03–2.15 Å, 1 Ta at 2.21 Å, 1 Y at 2.39 Å
Volume 148.7 Å³ per formula unit, formation energy -2957 kJ/mol

Zn2TaWO6
Space group P2_1/c (No. 14), 20 atoms in the conventional cell
Cell: a = 5.281 Å, b = 5.296 Å, c = 9.279 Å, β = 123.86 °
Ta ×2 at 0.0000 0.0000 0.5000; neighbours 6 O at 1.96–2.04 Å
Zn ×4 at 0.7310 0.0261 0.7439; neighbours 4 O at 1.99–2.09 Å
W ×2 at 0.5000 0.0000 0.0000; neighbours 6 O at 2.06–2.13 Å
O ×4 at 0.2656 0.3347 0.9436; neighbours 1 Ta at 1.96 Å, 1 Zn at 2.02 Å, 1 W at 2.06 Å
O ×4 at 0.9165 0.1805 0.0769; neighbours 1 Ta at 1.98 Å, 1 Zn at 1.99 Å, 1 W at 2.12 Å
O ×4 at 0.6381 0.4062 0.7573; neighbours 1 Ta at 2.04 Å, 2 Zn at 2.04–2.09 Å, 1 W at 2.13 Å
Volume 107.7 Å³ per formula unit, formation energy -1971 kJ/mol

Zn2Ta2WO8
Space group P1 (No. 1), 26 atoms in the conventional cell
Cell: a = 5.172 Å, b = 5.918 Å, c = 9.799 Å, α = 105.87 °, β = 91.50 °, γ = 90.67 °
Ta ×1 at 0.2277 0.9834 0.2424; neighbours 6 O at 1.89–2.06 Å
Ta ×1 at 0.2206 0.7451 0.7700; neighbours 6 O at 1.93–2.14 Å, 1 Ta at 2.69 Å
Ta ×1 at 0.7842 0.9875 0.7681; neighbours 6 O at 1.96–2.16 Å, 1 Ta at 2.69 Å
Ta ×1 at 0.7366 0.2953 0.2197; neighbours 6 O at 1.92–2.20 Å
Zn ×1 at 0.2372 0.1354 0.5873; neighbours 4 O at 1.90–2.29 Å
Zn ×1 at 0.2512 0.5744 0.4501; neighbours 4 O at 1.98–2.06 Å
Zn ×1 at 0.7476 0.8768 0.4391; neighbours 4 O at 1.96–2.03 Å
Zn ×1 at 0.7172 0.4063 0.5594; neighbours 4 O at 1.94–2.35 Å
W ×1 at 0.3111 0.3887 0.9999; neighbours 6 O at 2.03–2.11 Å, 1 W at 2.49 Å
W ×1 at 0.7228 0.6144 0.0089; neighbours 6 O at 2.02–2.21 Å, 1 W at 2.49 Å
O ×1 at 0.8932 0.9545 0.1348; neighbours 2 Ta at 1.98–2.14 Å, 1 W at 2.21 Å
O ×1 at 0.5938 0.8061 0.8741; neighbours 2 Ta at 1.96–2.14 Å, 1 W at 2.07 Å
O ×1 at 0.1336 0.0880 0.8700; neighbours 2 Ta at 2.04–2.06 Å, 1 W at 2.07 Å
O ×1 at 0.4061 0.1750 0.1235; neighbours 2 Ta at 1.96–2.06 Å, 1 W at 2.03 Å
O ×1 at 0.3987 0.7229 0.1257; neighbours 1 Ta at 1.89 Å, 2 W at 2.06 Å
O ×1 at 0.0768 0.5710 0.8919; neighbours 1 Ta at 1.93 Å, 2 W at 2.08–2.17 Å
O ×1 at 0.6294 0.2930 0.8801; neighbours 2 W at 2.02–2.04 Å, 1 Ta at 2.03 Å
O ×1 at 0.9671 0.4410 0.1149; neighbours 1 Ta at 1.93 Å, 2 W at 2.07–2.11 Å
O ×1 at 0.5564 0.1031 0.3565; neighbours 1 Zn at 2.00 Å, 2 Ta at 2.02–2.20 Å
O ×1 at 0.9293 0.6903 0.6204; neighbours 1 Zn at 1.94 Å, 2 Ta at 2.03–2.11 Å
O ×1 at 0.6133 0.5540 0.3660; neighbours 1 Ta at 1.92 Å, 3 Zn at 1.96–2.35 Å
O ×1 at 0.8653 0.1399 0.6116; neighbours 3 Zn at 1.94–2.03 Å, 1 Ta at 2.03 Å
O ×1 at 0.3614 0.4487 0.6167; neighbours 3 Zn at 1.90–2.04 Å, 1 Ta at 2.12 Å
O ×1 at 0.1222 0.8433 0.3867; neighbours 1 Ta at 1.91 Å, 3 Zn at 1.98–2.29 Å
O ×1 at 0.0530 0.2879 0.3464; neighbours 1 Zn at 1.98 Å, 2 Ta at 2.04 Å
O ×1 at 0.4343 0.8978 0.6387; neighbours 1 Zn at 1.91 Å, 2 Ta at 2.09–2.16 Å
Volume 144.2 Å³ per formula unit, formation energy -2893 kJ/mol

Zn2TaWO6
Space group P2_1/m (No. 11), 20 atoms in the conventional cell
Cell: a = 5.277 Å, b = 7.687 Å, c = 5.312 Å, β = 91.69 °
Ta ×2 at 0.0000 0.0000 0.0000; neighbours 6 O at 1.95–2.07 Å
Zn ×2 at 0.4772 0.2500 0.0207; neighbours 4 O at 2.00–2.17 Å
Zn ×2 at 0.9729 0.2500 0.4946; neighbours 4 O at 2.02–2.07 Å
W ×2 at 0.5000 0.0000 0.5000; neighbours 6 O at 2.09–2.10 Å
O ×4 at 0.3231 0.5683 0.1577; neighbours 1 Ta at 1.95 Å, 1 Zn at 2.00 Å, 1 W at 2.09 Å
O ×4 at 0.1673 0.4361 0.6851; neighbours 1 Ta at 1.98 Å, 1 Zn at 2.02 Å, 1 W at 2.10 Å
O ×2 at 0.9173 0.7500 0.8770; neighbours 2 Ta at 2.07 Å, 2 Zn at 2.07–2.17 Å
O ×2 at 0.6039 0.2500 0.3799; neighbours 2 Zn at 2.00–2.02 Å, 2 W at 2.10 Å
Volume 107.7 Å³ per formula unit, formation energy -1963 kJ/mol

YTaO4
Space group C2/c (No. 15), 24 atoms in the conventional cell
Cell: a = 6.945 Å, b = 10.894 Å, c = 5.041 Å, β = 130.46 °
Y ×4 at 0.5000 0.3684 0.2500; neighbours 8 O at 2.28–2.44 Å
Ta ×4 at 0.0000 0.3993 0.2500; neighbours 6 O at 1.86–2.30 Å
O ×8 at 0.2422 0.4691 0.7154; neighbours 2 Ta at 1.95–2.30 Å, 2 Y at 2.33–2.44 Å
O ×8 at 0.8430 0.7102 0.8396; neighbours 1 Ta at 1.86 Å, 2 Y at 2.28–2.35 Å
Volume 72.5 Å³ per formula unit, formation energy -2086 kJ/mol